T2HfS5 in Pnma (No. 62): T = La, Ce, Pr, Nd, Sm and Gd (calculated, machine-learned potential, ±0.7 kcal/mol per atom)

La2HfS5: a 11.386 Å; b 8.196 Å; c 7.342 Å; formation energy from the elements −422 kcal/mol. Ce2HfS5: a 11.316 Å; b 8.104 Å; c 7.286 Å; formation energy from the elements −418 kcal/mol. Pr2HfS5: a 11.297 Å; b 8.049 Å; c 7.264 Å; formation energy from the elements −413 kcal/mol. Nd2HfS5: a 11.314 Å; b 7.989 Å; c 7.252 Å; formation energy from the elements −412 kcal/mol. Sm2HfS5: a 11.382 Å; b 7.872 Å; c 7.238 Å; formation energy from the elements −407 kcal/mol. Gd2HfS5: a 11.401 Å; b 7.780 Å; c 7.217 Å; formation energy from the elements −405 kcal/mol.